Crystal structures of Li4V2SiP2O12 (calculated, machine-learned potential, ±7 meV/atom)

A) P1, 222.4 Å³ per formula unit, energy above the lowest 1 meV/atom
   Li: 4 to 5 O at 1.85–2.41 Å
   V: 6 O at 1.90–2.16 Å
   Si: 4 O at 1.61–1.64 Å
   P: 4 O at 1.50–1.56 Å
   O: 0 to 1 P at 1.50–1.56 Å, 0 to 2 Li at 1.85–2.41 Å, 1 V at 1.90–2.16 Å, 0 to 1 Si at 1.61–1.64 Å

B) C2, 223.0 Å³ per formula unit, energy above the lowest 37 meV/atom
   Li: 4 to 6 O at 2.00–2.42 Å
   V: 6 O at 1.89–2.07 Å
   Si: 4 O at 1.61–1.63 Å
   P: 4 O at 1.51–1.55 Å
   O: 0 to 1 P at 1.51–1.55 Å, 1 V at 1.89–2.07 Å, 1 to 2 Li at 2.00–2.42 Å, 0 to 1 Si at 1.61–1.63 Å

C) Pc, 225.8 Å³ per formula unit, energy above the lowest 27 meV/atom
   Li: 3 to 6 O at 1.86–2.43 Å
   V: 6 O at 1.85–2.10 Å
   Si: 4 O at 1.60–1.65 Å
   P: 4 O at 1.50–1.56 Å
   O: 0 to 1 P at 1.50–1.56 Å, 0 to 3 Li at 1.86–2.43 Å, 1 V at 1.85–2.10 Å, 0 to 1 Si at 1.60–1.65 Å

D) P1, 223.4 Å³ per formula unit, energy above the lowest 4 meV/atom
   Li: 3 to 5 O at 1.86–2.47 Å
   V: 6 O at 1.88–2.13 Å
   Si: 4 O at 1.61–1.65 Å
   P: 4 O at 1.51–1.57 Å
   O: 0 to 1 P at 1.51–1.57 Å, 0 to 2 Li at 1.86–2.47 Å, 1 V at 1.88–2.13 Å, 0 to 1 Si at 1.61–1.65 Å

E) P1, 216.7 Å³ per formula unit, energy above the lowest 14 meV/atom
   Li: 3 to 6 O at 1.88–2.46 Å
   V: 6 O at 1.88–2.14 Å
   Si: 4 O at 1.60–1.65 Å
   P: 4 O at 1.50–1.56 Å
   O: 0 to 1 P at 1.50–1.56 Å, 1 V at 1.88–2.14 Å, 0 to 3 Li at 1.88–2.46 Å, 0 to 1 Si at 1.60–1.65 Å

F) P1, 222.8 Å³ per formula unit, energy above the lowest 0 meV/atom
   Li: 4 to 5 O at 1.86–2.47 Å
   V: 6 O at 1.89–2.18 Å
   Si: 4 O at 1.60–1.64 Å
   P: 4 O at 1.50–1.56 Å
   O: 0 to 1 P at 1.50–1.56 Å, 0 to 3 Li at 1.86–2.47 Å, 1 V at 1.89–2.18 Å, 0 to 1 Si at 1.60–1.64 Å

G) Cc, 224.4 Å³ per formula unit, energy above the lowest 24 meV/atom
   Li: 3 to 4 O at 1.91–2.39 Å
   V: 6 O at 1.90–2.10 Å
   Si: 4 O at 1.61–1.64 Å
   P: 4 O at 1.50–1.56 Å
   O: 0 to 1 P at 1.50–1.56 Å, 1 V at 1.90–2.10 Å, 0 to 1 Si at 1.61–1.64 Å, 0 to 2 Li at 1.91–2.39 Å

* * *

Relaxed crystal structures (±3 kJ/mol per atom)

### Li2VSi4O11
Space group I4 (No. 79), 72 atoms in the conventional cell
Cell: a = 10.344 Å, c = 7.672 Å
Li ×8 at 0.1329 0.1808 0.5062
V ×2 at 0.0000 0.0000 0.2819
V ×2 at 0.0000 0.0000 0.7807
Si ×8 at 0.9730 0.3018 0.1932
Si ×8 at 0.9736 0.3024 0.8014
O ×2 at 0.5000 0.5000 0.4934
O ×2 at 0.5000 0.5000 0.9951
O ×8 at 0.9179 0.1724 0.2768
O ×8 at 0.9224 0.1708 0.7189
O ×8 at 0.0285 0.2862 0.9974
O ×8 at 0.0903 0.3584 0.3120
O ×8 at 0.0912 0.3572 0.6813
Volume 205.3 Å³ per formula unit, formation energy -5095 kJ/mol
Same arrangement of atoms: Li2CrSi4O11

### LiVSiO4
Space group P2_1/c (No. 14), 28 atoms in the conventional cell
Cell: a = 5.097 Å, b = 5.755 Å, c = 10.203 Å, β = 113.96 °
Li ×4 at 0.0842 0.1327 0.4362
V ×4 at 0.5405 0.1180 0.8479
Si ×4 at 0.8975 0.1491 0.1384
O ×4 at 0.7519 0.1571 0.2533
O ×4 at 0.7545 0.6338 0.2788
O ×4 at 0.7452 0.9146 0.0487
O ×4 at 0.7878 0.3362 0.0105
Volume 68.4 Å³ per formula unit, formation energy -1838 kJ/mol

### Li3V2Si2O10
Space group C2/m (No. 12), 68 atoms in the conventional cell
Cell: a = 8.881 Å, b = 8.925 Å, c = 8.865 Å, β = 90.49 °
Li ×2 at 0.0000 0.0000 0.0000
Li ×4 at 0.2500 0.7500 0.0000
Li ×4 at 0.7500 0.2500 0.5000
Li ×2 at 0.5000 0.0000 0.5000
V ×4 at 0.2657 0.0000 0.8094
V ×4 at 0.2465 0.0000 0.2882
Si ×8 at 0.4984 0.7465 0.2543
O ×8 at 0.3942 0.6437 0.1423
O ×8 at 0.3895 0.6505 0.6420
O ×8 at 0.3982 0.8549 0.3588
O ×4 at 0.2372 0.0000 0.1036
O ×4 at 0.2702 0.0000 0.6292
O ×8 at 0.3948 0.8498 0.8589
Volume 175.7 Å³ per formula unit, formation energy -4435 kJ/mol

### LiVSiO4
Space group Imma (No. 74), 28 atoms in the conventional cell
Cell: a = 5.577 Å, b = 5.757 Å, c = 7.800 Å
Li ×4 at 0.7500 0.7500 0.2500
V ×4 at 0.0000 0.5000 0.5000
Si ×4 at 0.0000 0.2500 0.1317
O ×8 at 0.5000 0.0154 0.2500
O ×8 at 0.7583 0.2500 0.0068
Volume 62.6 Å³ per formula unit, formation energy -1886 kJ/mol

* * *

Crystal structures of V6Si5 (±1.7 kcal/mol)

A) Immm, 146.6 Å³ per formula unit, relative energy 23.7 kcal/mol; a = 4.949 Å, b = 7.971 Å, c = 14.865 Å
   V (0.500, 0.500, 0.151): 7 Si at 2.54–2.70 Å, 8 V at 2.77–3.16 Å
   V (0.754, 0.000, 0.000): 6 V at 2.44–2.89 Å, 6 Si at 2.52–2.76 Å
   V (0.750, 0.250, 0.250): 6 Si at 2.41–2.65 Å, 6 V at 2.47–2.77 Å
   V (0.500, 0.217, 0.411): 6 Si at 2.53–2.60 Å, 8 V at 2.65–3.45 Å
   Si (0.500, 0.500, 0.333): 9 V at 2.54–2.76 Å
   Si (0.500, 0.000, 0.286): 8 V at 2.41–2.64 Å
   Si (0.740, 0.500, 0.000): 2 Si at 2.38–2.57 Å, 6 V at 2.53 Å
   Si (0.500, 0.189, 0.106): 7 V at 2.52–2.60 Å

B) Ibam, 143.0 Å³ per formula unit, relative energy 0.0 kcal/mol; a = 7.465 Å, b = 15.873 Å, c = 4.827 Å
   V (0.000, 0.810, 0.250): 8 V at 2.41–3.21 Å, 6 Si at 2.43–2.56 Å
   V (0.114, 0.643, 0.500): 7 Si at 2.55–2.74 Å, 10 V at 2.91–3.47 Å
   V (0.247, 0.935, 0.500): 7 Si at 2.36–2.68 Å, 8 V at 2.91–3.47 Å
   Si (0.000, 0.500, 0.250): 2 Si at 2.41 Å, 8 V at 2.47–2.71 Å
   Si (0.297, 0.786, 0.500): 9 V at 2.39–2.74 Å
   Si (0.410, 0.564, 0.500): 7 V at 2.36–2.68 Å, 1 Si at 2.43 Å

* * *

Crystal structures of Li3V2Si2O10 (±7 meV/atom)

1) C2/m, 175.7 Å³ per formula unit, energy above the lowest 0 meV/atom
   Li: 4 to 6 O at 1.97–2.42 Å
   V: 5 to 6 O at 1.60–2.62 Å
   Si: 4 O at 1.60–1.66 Å
   O: 0 to 1 Si at 1.60–1.66 Å, 1 to 2 V at 1.60–2.62 Å, 1 to 3 Li at 1.97–2.42 Å
2) Pmc2_1, 180.3 Å³ per formula unit, energy above the lowest 17 meV/atom
   Li: 5 O at 1.93–2.36 Å
   V: 5 O at 1.60–1.98 Å
   Si: 4 O at 1.62–1.63 Å
   O: 1 V at 1.60–1.98 Å, 1 to 2 Li at 1.93–2.36 Å, 0 to 1 Si at 1.62–1.63 Å

* * *

Crystal structures of V2Si2O7 (±7 kJ/mol)

A) P-1, 116.9 Å³ per formula unit, relative energy 0.0 kJ/mol
   V: 6 O at 1.96–2.16 Å
   Si: 4 O at 1.59–1.64 Å
   O: 2 Si at 1.59 Å
   O: 1 Si at 1.63 Å, 2 V at 1.96–2.05 Å
   O: 1 Si at 1.64 Å, 2 V at 1.97–2.11 Å
   O: 1 Si at 1.62 Å, 2 V at 1.99–2.16 Å

B) Fd-3m, 93.4 Å³ per formula unit, relative energy 33.2 kJ/mol
   V: 8 O at 1.96–2.24 Å
   Si: 6 O at 1.75 Å
   O: 4 V at 1.96 Å
   O: 2 Si at 1.75 Å, 2 V at 2.24 Å

* * *

Crystal structures of Li2VSi2O6

a) Pmn2_1, 117.5 Å³ per formula unit, energy above the lowest 16.1 kJ/mol; a = 9.979 Å, b = 7.096 Å, c = 9.954 Å
   Li: 4 to 6 O at 1.89–2.45 Å
   V: 6 O at 2.01–2.37 Å, 1 to 2 V at 2.84–2.87 Å
   Si: 4 O at 1.59–1.66 Å
   O: 1 to 2 Si at 1.59–1.66 Å, 0 to 3 V at 2.01–2.37 Å, 0 to 3 Li at 1.89–2.45 Å
b) Pmn2_1, 115.2 Å³ per formula unit, energy above the lowest 0.0 kJ/mol; a = 10.132 Å, b = 7.054 Å, c = 9.672 Å
   Li: 4 to 5 O at 1.81–2.46 Å
   V: 6 O at 2.06–2.23 Å, 1 to 2 V at 2.81–2.83 Å
   Si: 4 O at 1.59–1.65 Å
   O: 1 to 2 Si at 1.59–1.65 Å, 0 to 2 V at 2.06–2.23 Å, 0 to 2 Li at 1.81–2.46 Å

* * *

Crystal structures of V2SiO4 (±5 kJ/mol)

1) Fd-3m, 68.7 Å³ per formula unit, relative energy 0.0 kJ/mol; a = 8.189 Å; origin choice 2
   V (0.250, 0.500, 0.250): 6 O at 2.12 Å
   Si (0.625, 0.625, 0.125): 4 O at 1.64 Å
   O (0.241, 0.241, 0.241): 1 Si at 1.64 Å, 3 V at 2.12 Å

2) Pnma, 76.2 Å³ per formula unit, relative energy 16.2 kJ/mol; a = 10.400 Å, b = 6.067 Å, c = 4.831 Å
   V (0.000, 0.500, 0.500): 6 O at 2.13–2.17 Å
   V (0.728, 0.250, 0.494): 6 O at 2.11–2.21 Å
   Si (0.595, 0.750, 0.428): 4 O at 1.61–1.65 Å
   O (0.449, 0.750, 0.291): 1 Si at 1.65 Å, 3 V at 2.11–2.13 Å
   O (0.406, 0.250, 0.238): 1 Si at 1.61 Å, 3 V at 2.14–2.16 Å
   O (0.662, 0.964, 0.278): 1 Si at 1.64 Å, 3 V at 2.14–2.21 Å

* * *

Crystal structures of Li3VSi6O15 (±4 kcal/mol)

a) Pnma, 281.0 Å³ per formula unit, energy above the lowest 5.5 kcal/mol
   Li: 5 to 6 O at 1.97–2.47 Å
   V: 6 O at 1.99–2.06 Å
   Si: 4 O at 1.56–1.67 Å
   O: 1 to 2 Si at 1.56–1.67 Å, 0 to 1 V at 1.99–2.06 Å, 0 to 2 Li at 1.97–2.47 Å
b) P2_1/c, 297.4 Å³ per formula unit, energy above the lowest 0.0 kcal/mol
   Li: 4 O at 1.88–2.30 Å
   V: 6 O at 1.96–2.04 Å
   Si: 4 O at 1.57–1.66 Å
   O: 1 to 2 Si at 1.57–1.66 Å, 0 to 2 Li at 1.88–2.30 Å, 0 to 1 V at 1.96–2.04 Å
c) Pc, 281.5 Å³ per formula unit, energy above the lowest 5.5 kcal/mol
   Li: 5 to 6 O at 1.95–2.48 Å
   V: 6 O at 1.94–2.08 Å
   Si: 4 O at 1.57–1.67 Å
   O: 1 to 2 Si at 1.57–1.67 Å, 0 to 1 V at 1.94–2.08 Å, 0 to 2 Li at 1.95–2.48 Å